## Lowest-energy products of mixtures of solids, 0 K (computed)

ZnO + IrO2: no products of lower energy found

KBr + Tl: no products of lower energy found

Bi2O3 + 3 Ca -> 2 Bi + 3 CaO
Formation energies (eV): Bi2O3 -5.924; Ca 0.000; Bi 0.000; CaO -6.584.
ΔE = 2×(0.000) + 3×(-6.584) − 1×(-5.924) − 3×(0.000) ≈ -13.83 ± 0.16 eV

Zr3N4 + DyN: no products of lower energy found


SnTe + 2 Cs ⟶ Sn + Cs2Te   -3.09 ± 0.15 eV
LuCl3 + MoCl4: no products of lower energy found
OsCl4 + CoCl2: no products of lower energy found
TcI4 + BiI3: no products of lower energy found